Crystal structures (computed, from a machine-learned potential, ±1.5 kcal/mol per atom)

URuGa
Space group P-62m (No. 189), 9 atoms in the conventional cell
Cell: a = 6.837 Å, c = 4.022 Å
U ×3 at 0.4197 0.0000 0.5000; neighbours 6 Ru at 2.87–3.97 Å, 6 Ga at 3.08–3.20 Å, 6 U at 3.55–4.02 Å
Ga ×3 at 0.7611 0.0000 0.0000; neighbours 4 Ru at 2.59–2.66 Å, 2 Ga at 2.83 Å, 6 U at 3.08–3.20 Å
Ru ×2 at 0.3333 0.6667 0.0000; neighbours 3 Ga at 2.66 Å, 6 U at 2.87 Å
Ru ×1 at 0.0000 0.0000 0.5000; neighbours 6 Ga at 2.59 Å, 6 U at 2.87–3.97 Å
Volume 54.3 Å³ per formula unit, formation energy -31 kcal/mol
Same arrangement of atoms: ThRhGa, CeNiAl

URuGa5
Space group P4/mmm (No. 123), 7 atoms in the conventional cell
Cell: a = 4.290 Å, c = 6.786 Å
U ×1 at 0.5000 0.5000 0.0000; neighbours 12 Ga at 2.98–3.03 Å, 2 Ru at 3.39 Å, 4 U at 4.29 Å
Ga ×1 at 0.0000 0.0000 0.0000; neighbours 8 Ga at 2.98 Å, 4 U at 3.03 Å
Ga ×4 at 0.0000 0.5000 0.6961; neighbours 2 Ru at 2.52 Å, 7 Ga at 2.66–3.03 Å, 2 U at 2.98 Å
Ru ×1 at 0.5000 0.5000 0.5000; neighbours 8 Ga at 2.52 Å, 2 U at 3.39 Å
Volume 124.9 Å³ per formula unit, formation energy -76 kcal/mol
Same arrangement of atoms: SmCoGa5, TmCoGa5, ScFeGa5, ErCoIn5

U2RuGa8
Space group P4/mmm (No. 123), 11 atoms in the conventional cell
Cell: a = 4.272 Å, c = 11.004 Å
U ×2 at 0.0000 0.0000 0.6913; neighbours 12 Ga at 2.97–3.02 Å, 1 Ru at 3.40 Å, 5 U at 4.21–4.27 Å
Ga ×2 at 0.0000 0.5000 0.5000; neighbours 4 U at 3.00 Å, 8 Ga at 3.00–3.02 Å
Ga ×2 at 0.5000 0.5000 0.6918; neighbours 8 Ga at 2.96–3.00 Å, 4 U at 3.02 Å
Ga ×4 at 0.0000 0.5000 0.8786; neighbours 2 Ru at 2.52 Å, 7 Ga at 2.67–3.02 Å, 2 U at 2.97 Å
Ru ×1 at 0.0000 0.0000 0.0000; neighbours 8 Ga at 2.52 Å, 2 U at 3.40 Å
Volume 200.8 Å³ per formula unit, formation energy -116 kcal/mol
Same arrangement of atoms: Sm2PdIn8, Sm2CoIn8, Tm2FeGa8, Dy2FeGa8

YRuGa3
Space group Pm-3m (No. 221), 15 atoms in the conventional cell
Cell: a = 6.360 Å
Y ×3 at 0.5000 0.5000 0.0000; neighbours 10 Ga at 2.93–3.18 Å, 4 Ru at 3.18 Å, 8 Y at 4.50 Å
Ga ×1 at 0.5000 0.5000 0.5000; neighbours 6 Y at 3.18 Å
Ga ×8 at 0.2103 0.2103 0.7897; neighbours 3 Ru at 2.64 Å, 3 Ga at 2.67 Å, 3 Y at 2.93 Å
Ru ×3 at 0.0000 0.0000 0.5000; neighbours 8 Ga at 2.64 Å, 4 Y at 3.18 Å
Volume 85.8 Å³ per formula unit, formation energy -74 kcal/mol
Same arrangement of atoms: TbOsGa3, HoOsGa3, TmOsGa3, ErRuGa3